## Crystal structures (computed, ±0.05 eV/atom)

Gd2Ni7
Space group R-3m (No. 166), 54 atoms in the conventional cell
Cell: a = 4.942 Å, c = 36.150 Å
Gd ×6 at 0.6667 0.3333 0.2828
Gd ×6 at 0.0000 0.0000 0.1470
Ni ×6 at 0.6667 0.3333 0.0550
Ni ×6 at 0.3333 0.6667 0.0548
Ni ×18 at 0.9994 0.4997 0.1094
Ni ×9 at 0.5000 0.5000 0.0000
Ni ×3 at 0.3333 0.6667 0.1667
Volume 127.4 Å³ per formula unit, formation energy -0.353 eV/atom

---

CsAu2F7
Space group C2/c (No. 15), 40 atoms in the conventional cell
Cell: a = 11.330 Å, b = 10.715 Å, c = 7.302 Å, β = 124.78 °
Cs ×4 at 0.5000 0.8073 0.2500
Au ×8 at 0.8122 0.9004 0.1457
F ×8 at 0.1419 0.0495 0.4442
F ×8 at 0.3692 0.0339 0.9534
F ×8 at 0.7345 0.2499 0.2669
F ×4 at 0.5000 0.3223 0.2500
Volume 182.0 Å³ per formula unit, formation energy -1.496 eV/atom

---

HoNi2Al3
Space group P6/mmm (No. 191), 18 atoms in the conventional cell
Cell: a = 8.960 Å, c = 4.048 Å
Ho ×2 at 0.6667 0.3333 0.5000
Ho ×1 at 0.0000 0.0000 0.0000
Al ×3 at 0.0000 0.5000 0.0000
Al ×6 at 0.0000 0.7032 0.5000
Ni ×6 at 0.3633 0.1816 0.0000
Volume 93.8 Å³ per formula unit, formation energy -0.666 eV/atom

---

FeCl3
Space group P312 (No. 149), 24 atoms in the conventional cell
Cell: a = 6.032 Å, c = 17.312 Å
Fe ×2 at 0.3333 0.6667 0.6678
Fe ×2 at 0.6667 0.3333 0.3324
Fe ×1 at 0.0000 0.0000 0.0000
Fe ×1 at 0.3333 0.6667 0.0000
Cl ×6 at 0.0226 0.3331 0.9216
Cl ×6 at 0.9996 0.3561 0.2538
Cl ×6 at 0.3540 0.3543 0.4104
Volume 90.9 Å³ per formula unit, formation energy -1.060 eV/atom